# Relaxed crystal structures (calculated, ±0.05 eV per atom)

Er3Ni19B10
Space group C2/m (No. 12), 64 atoms in the conventional cell
Cell: a = 13.101 Å, b = 8.661 Å, c = 5.740 Å, β = 91.30 °
Er ×2 at 0.5000 0.5000 0.0000; neighbours 14 Ni at 2.75–2.87 Å, 10 B at 3.29–3.35 Å
Er ×4 at 0.6254 0.0000 0.3828; neighbours 6 B at 2.75–2.89 Å, 15 Ni at 2.81–3.55 Å, 1 Er at 3.58 Å
Ni ×2 at 0.5000 0.5000 0.5000; neighbours 4 B at 2.26 Å, 8 Ni at 2.41–2.74 Å, 2 Er at 2.87 Å
Ni ×4 at 0.6236 0.0000 0.8722; neighbours 4 B at 2.04–2.11 Å, 7 Ni at 2.46–2.70 Å, 3 Er at 2.81–3.55 Å
Ni ×4 at 0.1623 0.0000 0.7044; neighbours 4 B at 2.08–2.31 Å, 8 Ni at 2.41–3.06 Å, 2 Er at 2.75–2.84 Å
Ni ×4 at 0.1814 0.0000 0.2712; neighbours 4 B at 2.03–2.12 Å, 7 Ni at 2.43–2.74 Å, 2 Er at 2.81–3.18 Å
Ni ×8 at 0.7189 0.7647 0.6976; neighbours 4 B at 2.13–2.32 Å, 7 Ni at 2.39–2.60 Å, 2 Er at 2.97–3.11 Å
Ni ×8 at 0.3729 0.7490 0.9277; neighbours 4 B at 2.08–2.13 Å, 7 Ni at 2.39–3.06 Å, 2 Er at 2.75–2.81 Å
Ni ×8 at 0.5301 0.2403 0.6987; neighbours 3 B at 2.05–2.16 Å, 7 Ni at 2.40–2.84 Å, 3 Er at 2.87–3.05 Å
B ×4 at 0.5000 0.8868 0.0000; neighbours 1 B at 1.96 Å, 6 Ni at 2.04–2.10 Å, 3 Er at 2.89–3.35 Å
B ×8 at 0.7542 0.8961 0.0256; neighbours 1 B at 1.80 Å, 7 Ni at 2.08–2.24 Å, 2 Er at 2.83–3.35 Å
B ×8 at 0.6176 0.3159 0.4298; neighbours 8 Ni at 2.03–2.32 Å, 2 Er at 2.75–3.29 Å
Volume 325.6 Å³ per formula unit, formation energy -13.49 eV per formula unit

---

ErNi4B
Space group P6/mmm (No. 191), 12 atoms in the conventional cell
Cell: a = 4.935 Å, c = 6.925 Å
Er ×1 at 0.0000 0.0000 0.5000; neighbours 6 B at 2.85 Å, 12 Ni at 2.86 Å, 2 Er at 3.46 Å
Er ×1 at 0.0000 0.0000 0.0000; neighbours 18 Ni at 2.85–3.19 Å, 2 Er at 3.46 Å
Ni ×2 at 0.3333 0.6667 0.0000; neighbours 9 Ni at 2.47–2.85 Å, 3 Er at 2.85 Å
Ni ×6 at 0.5000 0.0000 0.2912; neighbours 2 B at 2.03 Å, 7 Ni at 2.47–2.89 Å, 4 Er at 2.86–3.19 Å
B ×2 at 0.6667 0.3333 0.5000; neighbours 6 Ni at 2.03 Å, 3 Er at 2.85 Å
Volume 73.0 Å³ per formula unit, formation energy -2.86 eV per formula unit
Same arrangement of atoms: DyNi4B, GdFe4B, ErFe4B, EuPt4B

---

Er3Ni7B2
Space group P6_3/mmc (No. 194), 24 atoms in the conventional cell
Cell: a = 5.026 Å, c = 14.246 Å
Er ×4 at 0.6667 0.3333 0.9669; neighbours 12 Ni at 2.94–3.00 Å, 4 Er at 3.05–3.09 Å
Er ×2 at 0.3333 0.6667 0.2500; neighbours 12 Ni at 2.90 Å, 6 B at 2.90 Å, 2 Er at 3.09 Å
Ni ×12 at 0.1658 0.3315 0.8517; neighbours 2 B at 2.04 Å, 6 Ni at 2.50–2.90 Å, 5 Er at 2.90–3.00 Å
Ni ×2 at 0.0000 0.0000 0.5000; neighbours 6 Ni at 2.56 Å, 6 Er at 2.94 Å
B ×2 at 0.3333 0.6667 0.7500; neighbours 6 Ni at 2.06 Å, 3 Er at 2.90 Å
B ×2 at 0.0000 0.0000 0.2500; neighbours 6 Ni at 2.04 Å, 3 Er at 2.90 Å
Volume 155.9 Å³ per formula unit, formation energy -6.12 eV per formula unit
Same arrangement of atoms: Dy3Ni7B2

---

ErB3O6
Space group Pnma (No. 62), 160 atoms in the conventional cell
Cell: a = 15.795 Å, b = 7.351 Å, c = 12.131 Å
Er ×4 at 0.1212 0.2500 0.0094; neighbours 8 O at 2.24–2.79 Å
Er ×4 at 0.3279 0.2500 0.4347; neighbours 9 O at 2.24–2.98 Å
Er ×4 at 0.6281 0.2500 0.7663; neighbours 10 O at 2.25–3.15 Å
Er ×4 at 0.5481 0.7500 0.9100; neighbours 10 O at 2.29–3.00 Å
B ×8 at 0.1099 0.5766 0.1434; neighbours 4 O at 1.45–1.51 Å
B ×8 at 0.2584 0.4313 0.1285; neighbours 4 O at 1.43–1.51 Å
B ×8 at 0.8478 0.9219 0.5167; neighbours 4 O at 1.46 Å
B ×8 at 0.5320 0.5598 0.6776; neighbours 4 O at 1.44–1.52 Å
B ×8 at 0.9432 0.0739 0.6537; neighbours 4 O at 1.44–1.51 Å
B ×8 at 0.7177 0.5703 0.1851; neighbours 4 O at 1.43–1.52 Å
O ×8 at 0.9310 0.5608 0.5686; neighbours 2 B at 1.44–1.46 Å, 2 Er at 2.33–3.00 Å
O ×8 at 0.3144 0.0340 0.5769; neighbours 2 B at 1.48–1.51 Å, 2 Er at 2.35–2.46 Å
O ×4 at 0.7458 0.7500 0.1424; neighbours 2 B at 1.49 Å, 2 Er at 2.50–2.79 Å
O ×8 at 0.3708 0.4252 0.7656; neighbours 3 B at 1.51–1.52 Å
O ×8 at 0.2181 0.0662 0.3993; neighbours 2 B at 1.43–1.46 Å, 1 Er at 2.24 Å
O ×8 at 0.3364 0.4334 0.0644; neighbours 2 B at 1.46 Å, 2 Er at 2.29–3.15 Å
O ×8 at 0.9034 0.9592 0.1208; neighbours 1 B at 1.44 Å, 3 Er at 2.24–2.54 Å
O ×8 at 0.5486 0.0660 0.3771; neighbours 2 B at 1.44 Å, 1 Er at 2.25 Å
O ×8 at 0.7773 0.9787 0.2695; neighbours 2 B at 1.43 Å, 1 Er at 2.25 Å
O ×8 at 0.5224 0.4748 0.7903; neighbours 2 B at 1.47–1.51 Å, 2 Er at 2.37–2.52 Å
O ×4 at 0.9510 0.2500 0.6001; neighbours 2 B at 1.45 Å, 1 Er at 2.31 Å
O ×4 at 0.7243 0.2500 0.3603; neighbours 2 B at 1.44 Å, 1 Er at 2.27 Å
O ×4 at 0.8414 0.7500 0.4572; neighbours 2 B at 1.46 Å, 2 Er at 2.37–2.98 Å
O ×4 at 0.9341 0.2500 0.1982; neighbours 2 B at 1.52 Å, 2 Er at 2.33–2.58 Å
O ×4 at 0.9222 0.2500 0.8952; neighbours 2 B at 1.45 Å, 1 Er at 2.54 Å
Volume 88.0 Å³ per formula unit, formation energy -31.27 eV per formula unit

---

ErBO3
Space group Ama2 (No. 40), 20 atoms in the conventional cell
Cell: a = 8.437 Å, b = 6.415 Å, c = 4.270 Å
Er ×4 at 0.0000 0.0000 0.0634; neighbours 8 O at 2.23–2.79 Å
B ×4 at 0.7500 0.1374 0.6298; neighbours 3 O at 1.36–1.38 Å
O ×8 at 0.8973 0.1705 0.4969; neighbours 1 B at 1.38 Å, 3 Er at 2.30–2.79 Å
O ×4 at 0.7500 0.5716 0.4336; neighbours 1 B at 1.36 Å, 2 Er at 2.23 Å
Volume 57.8 Å³ per formula unit, formation energy -16.93 eV per formula unit

---

Er2B4O9
Space group P-1 (No. 2), 30 atoms in the conventional cell
Cell: a = 6.093 Å, b = 6.354 Å, c = 7.430 Å, α = 102.64 °, β = 97.26 °, γ = 102.46 °
Er ×2 at 0.1131 0.3244 0.6418; neighbours 9 O at 2.27–2.60 Å
Er ×2 at 0.4521 0.9093 0.7137; neighbours 10 O at 2.24–2.58 Å
B ×2 at 0.0041 0.8546 0.8090; neighbours 3 O at 1.36–1.39 Å
B ×2 at 0.2670 0.6659 0.0193; neighbours 4 O at 1.44–1.50 Å
B ×2 at 0.3747 0.6432 0.3493; neighbours 4 O at 1.46–1.54 Å
B ×2 at 0.3388 0.3167 0.0726; neighbours 4 O at 1.42–1.48 Å
O ×2 at 0.0691 0.9560 0.6741; neighbours 1 B at 1.36 Å, 3 Er at 2.37–2.56 Å
O ×2 at 0.1371 0.7150 0.8548; neighbours 2 B at 1.39–1.50 Å, 2 Er at 2.52–2.60 Å
O ×2 at 0.2240 0.4268 0.9590; neighbours 2 B at 1.42–1.44 Å, 1 Er at 2.27 Å
O ×2 at 0.2198 0.5931 0.4774; neighbours 1 B at 1.46 Å, 3 Er at 2.32–2.39 Å
O ×2 at 0.2351 0.7373 0.2122; neighbours 2 B at 1.46–1.54 Å, 2 Er at 2.50–2.52 Å
O ×2 at 0.1892 0.1286 0.1208; neighbours 2 B at 1.36–1.48 Å, 1 Er at 2.45 Å
O ×2 at 0.4184 0.1812 0.5539; neighbours 1 B at 1.47 Å, 3 Er at 2.24–2.34 Å
O ×2 at 0.4959 0.2083 0.9780; neighbours 2 B at 1.46–1.49 Å, 2 Er at 2.36–2.56 Å
O ×2 at 0.5363 0.5378 0.7483; neighbours 2 B at 1.45 Å, 2 Er at 2.57 Å
Volume 134.8 Å³ per formula unit, formation energy -48.36 eV per formula unit

---

Sr3Er2B4O12
Space group Pna2_1 (No. 33), 84 atoms in the conventional cell
Cell: a = 7.266 Å, b = 8.609 Å, c = 16.108 Å
Sr ×4 at 0.6701 0.3505 0.9366; neighbours 10 O at 2.47–3.36 Å
Sr ×4 at 0.9685 0.3353 0.7309; neighbours 8 O at 2.39–2.89 Å
Sr ×4 at 0.6991 0.3488 0.1877; neighbours 9 O at 2.44–3.24 Å
Er ×4 at 0.0015 0.3231 0.3964; neighbours 7 O at 2.19–2.49 Å
Er ×4 at 0.6822 0.4720 0.5636; neighbours 8 O at 2.26–2.55 Å
B ×4 at 0.9859 0.3739 0.0576; neighbours 3 O at 1.38 Å
B ×4 at 0.2875 0.3474 0.5587; neighbours 3 O at 1.35–1.39 Å
B ×4 at 0.3469 0.4350 0.2718; neighbours 3 O at 1.36 Å
B ×4 at 0.3258 0.4568 0.8630; neighbours 3 O at 1.37–1.39 Å
O ×4 at 0.3828 0.2606 0.0539; neighbours 1 B at 1.38 Å, 1 Er at 2.35 Å, 4 Sr at 2.62–3.24 Å
O ×4 at 0.0560 0.4259 0.1319; neighbours 1 B at 1.38 Å, 1 Er at 2.37 Å, 3 Sr at 2.61–2.82 Å
O ×4 at 0.0369 0.4557 0.9869; neighbours 1 B at 1.39 Å, 2 Er at 2.41–2.47 Å, 2 Sr at 2.92 Å
O ×4 at 0.2250 0.2676 0.6263; neighbours 1 B at 1.37 Å, 1 Er at 2.32 Å, 2 Sr at 2.58–2.60 Å
O ×4 at 0.2676 0.2722 0.4828; neighbours 1 B at 1.39 Å, 3 Er at 2.35–2.55 Å, 1 Sr at 3.36 Å
O ×4 at 0.6281 0.5128 0.0652; neighbours 1 B at 1.35 Å, 1 Er at 2.26 Å, 2 Sr at 2.48–2.52 Å
O ×4 at 0.2066 0.4691 0.3263; neighbours 1 B at 1.38 Å, 1 Er at 2.25 Å, 2 Sr at 2.52–2.61 Å
O ×4 at 0.4392 0.2960 0.2796; neighbours 1 B at 1.38 Å, 1 Er at 2.19 Å, 2 Sr at 2.44–2.61 Å
O ×4 at 0.6083 0.4713 0.7065; neighbours 1 B at 1.36 Å, 1 Er at 2.36 Å, 3 Sr at 2.73–2.89 Å
O ×4 at 0.8169 0.4853 0.3169; neighbours 1 B at 1.37 Å, 1 Er at 2.32 Å, 2 Sr at 2.54–2.59 Å
O ×4 at 0.3839 0.3069 0.8526; neighbours 1 B at 1.37 Å, 3 Sr at 2.39–2.51 Å
O ×4 at 0.5870 0.4526 0.4224; neighbours 1 B at 1.39 Å, 2 Er at 2.38–2.49 Å, 1 Sr at 2.53 Å
Volume 251.9 Å³ per formula unit, formation energy -69.77 eV per formula unit

---

Er2OsB6
Space group Pbam (No. 55), 36 atoms in the conventional cell
Cell: a = 9.067 Å, b = 11.415 Å, c = 3.604 Å
Er ×4 at 0.8210 0.4138 0.0000; neighbours 14 B at 2.69–2.78 Å, 3 Os at 3.05–3.16 Å, 6 Er at 3.42–3.80 Å
Er ×4 at 0.4435 0.3731 0.0000; neighbours 12 B at 2.56–2.59 Å, 2 Os at 2.83 Å, 6 Er at 3.07–3.60 Å
B ×4 at 0.0534 0.4335 0.5000; neighbours 3 B at 1.77–1.80 Å, 2 Os at 2.34 Å, 4 Er at 2.75–2.78 Å
B ×4 at 0.2484 0.4202 0.5000; neighbours 3 B at 1.77–1.82 Å, 2 Os at 2.35 Å, 4 Er at 2.58–2.69 Å
B ×4 at 0.2912 0.2659 0.5000; neighbours 3 B at 1.72–1.83 Å, 2 Os at 2.36 Å, 4 Er at 2.58–2.74 Å
B ×4 at 0.1309 0.1851 0.5000; neighbours 3 B at 1.72–1.79 Å, 2 Os at 2.38 Å, 4 Er at 2.56–2.74 Å
B ×4 at 0.4818 0.2127 0.5000; neighbours 3 B at 1.79–1.83 Å, 2 Os at 2.32 Å, 4 Er at 2.59–2.73 Å
B ×4 at 0.1062 0.0295 0.5000; neighbours 2 B at 1.79–1.82 Å, 6 Er at 2.58–2.73 Å
Os ×4 at 0.1376 0.3212 0.0000; neighbours 10 B at 2.32–2.38 Å, 5 Er at 2.83–3.16 Å
Volume 93.2 Å³ per formula unit, formation energy -6.62 eV per formula unit


# ErB2C2 polymorphs (±3 kJ/mol)

1) P4_2/mmc, 49.8 Å³ per formula unit, relative energy 83.3 kJ/mol
   Er: 8 C at 2.67 Å, 8 B at 2.70 Å, 6 Er at 3.49–3.77 Å
   B: 2 C at 1.60 Å, 1 B at 1.62 Å, 4 Er at 2.70 Å
   C: 1 C at 1.42 Å, 2 B at 1.60 Å, 4 Er at 2.67 Å
2) P4/mbm, 49.0 Å³ per formula unit, relative energy 0.0 kJ/mol
   Er: 8 C at 2.64 Å, 8 B at 2.70 Å, 6 Er at 3.47–3.76 Å
   B: 3 C at 1.51–1.59 Å, 4 Er at 2.70 Å
   C: 3 B at 1.51–1.59 Å, 4 Er at 2.64 Å


# BaErFe4O7 polymorphs (±8 kJ/mol)

a) F-43m, 179.6 Å³ per formula unit, energy above the lowest 32.5 kJ/mol
   Ba: 12 O at 3.17 Å
   Er: 6 O at 2.22 Å
   Fe: 4 O at 1.93–2.02 Å
   O: 2 to 4 Fe at 1.93–2.02 Å, 0 to 1 Er at 2.22 Å, 0 to 2 Ba at 3.17 Å
b) C2, 175.6 Å³ per formula unit, energy above the lowest 0.0 kJ/mol
   Ba: 10 O at 2.69–3.62 Å
   Er: 6 O at 2.22–2.27 Å
   Fe: 4 O at 1.91–2.04 Å
   O: 2 to 4 Fe at 1.91–2.04 Å, 0 to 1 Er at 2.22–2.27 Å, 0 to 2 Ba at 2.69–3.62 Å